Crystal structures (computed, ±0.07 eV per atom)

### WN2S4
Space group P1 (No. 1), 28 atoms in the conventional cell
Cell: a = 7.462 Å, b = 8.585 Å, c = 9.565 Å, α = 89.82 °, β = 89.81 °, γ = 89.05 °
W ×1 at 0.6168 0.8489 0.9308; neighbours 2 N at 2.06–2.09 Å, 3 S at 2.13–2.45 Å
W ×1 at 0.6147 0.3470 0.5692; neighbours 2 N at 2.06–2.09 Å, 3 S at 2.13–2.45 Å
W ×1 at 0.3851 0.1526 0.0692; neighbours 2 N at 2.06–2.09 Å, 3 S at 2.13–2.45 Å
W ×1 at 0.3834 0.6515 0.4309; neighbours 2 N at 2.06–2.09 Å, 3 S at 2.13–2.45 Å
S ×1 at 0.7483 0.8820 0.7344; neighbours 1 W at 2.14 Å
S ×1 at 0.4182 0.1331 0.6348; neighbours 1 N at 1.63 Å, 1 W at 2.45 Å
S ×1 at 0.5814 0.3659 0.1349; neighbours 1 N at 1.63 Å, 1 W at 2.45 Å
S ×1 at 0.2533 0.6191 0.2346; neighbours 1 W at 2.14 Å
S ×1 at 0.2530 0.1201 0.2655; neighbours 1 W at 2.14 Å
S ×1 at 0.5799 0.8654 0.3651; neighbours 1 N at 1.63 Å, 1 W at 2.45 Å
S ×1 at 0.4205 0.6357 0.8649; neighbours 1 N at 1.63 Å, 1 W at 2.45 Å
S ×1 at 0.7454 0.3788 0.7652; neighbours 1 W at 2.14 Å
S ×1 at 0.7841 0.6971 0.0525; neighbours 1 W at 2.13 Å
S ×1 at 0.7828 0.1964 0.4470; neighbours 1 W at 2.13 Å
S ×1 at 0.2181 0.3040 0.9469; neighbours 1 W at 2.13 Å
S ×1 at 0.2150 0.8024 0.5524; neighbours 1 W at 2.13 Å
S ×1 at 0.8285 0.1363 0.0651; neighbours 2 N at 1.55–1.59 Å
S ×1 at 0.8268 0.6356 0.4344; neighbours 2 N at 1.55–1.59 Å
S ×1 at 0.1734 0.8650 0.9353; neighbours 2 N at 1.55–1.59 Å
S ×1 at 0.1713 0.3631 0.5660; neighbours 2 N at 1.55–1.59 Å
N ×1 at 0.7868 0.8020 0.3770; neighbours 2 S at 1.55–1.63 Å
N ×1 at 0.7883 0.3024 0.1226; neighbours 2 S at 1.55–1.63 Å
N ×1 at 0.2113 0.1966 0.6231; neighbours 2 S at 1.55–1.63 Å
N ×1 at 0.2136 0.6991 0.8774; neighbours 2 S at 1.55–1.63 Å
N ×1 at 0.6407 0.0598 0.0310; neighbours 1 S at 1.59 Å, 2 W at 2.06–2.09 Å
N ×1 at 0.6389 0.5587 0.4690; neighbours 1 S at 1.59 Å, 2 W at 2.06–2.09 Å
N ×1 at 0.3612 0.9415 0.9695; neighbours 1 S at 1.59 Å, 2 W at 2.06–2.09 Å
N ×1 at 0.3592 0.4400 0.5314; neighbours 1 S at 1.59 Å, 2 W at 2.06–2.09 Å
Volume 153.2 Å³ per formula unit, formation energy 0.99 eV per formula unit

---

### NdZnGe
Space group P6_3/mmc (No. 194), 12 atoms in the conventional cell
Cell: a = 4.257 Å, c = 16.188 Å
Nd ×2 at 0.0000 0.0000 0.7500; neighbours 6 Zn at 3.01 Å, 6 Ge at 3.28 Å, 8 Nd at 4.05–4.26 Å
Nd ×2 at 0.0000 0.0000 0.5000; neighbours 6 Ge at 3.09 Å, 6 Zn at 3.38 Å, 8 Nd at 4.05–4.26 Å
Zn ×4 at 0.6667 0.3333 0.6431; neighbours 3 Ge at 2.50 Å, 6 Nd at 3.01–3.38 Å
Ge ×4 at 0.6667 0.3333 0.1159; neighbours 3 Zn at 2.50 Å, 6 Nd at 3.09–3.28 Å
Volume 63.5 Å³ per formula unit, formation energy -2.38 eV per formula unit
Same arrangement of atoms: YbGaGe, SmZnGe, TmNiAs, ErZnGe

---

### U2Mo2C3
Space group C2/m (No. 12), 14 atoms in the conventional cell
Cell: a = 11.750 Å, b = 3.206 Å, c = 5.604 Å, β = 111.58 °
U ×4 at 0.8949 0.5000 0.6838; neighbours 5 C at 2.39–2.47 Å, 7 Mo at 3.20–3.35 Å, 8 U at 3.21–4.74 Å
Mo ×4 at 0.6547 0.5000 0.8387; neighbours 4 C at 2.09–2.17 Å, 4 Mo at 2.81–3.21 Å, 7 U at 3.20–3.35 Å
C ×4 at 0.7492 0.5000 0.2527; neighbours 3 Mo at 2.13–2.17 Å, 3 U at 2.39–2.45 Å
C ×2 at 0.5000 0.5000 0.5000; neighbours 2 Mo at 2.09 Å, 4 U at 2.47 Å
Volume 98.1 Å³ per formula unit, formation energy -2.55 eV per formula unit